# MgCu3NbS4 polymorphs (calculated, ±7 meV/atom)

a) Cm, 179.0 Å³ per formula unit, relative energy 16 meV/atom; a = 8.190 Å, b = 8.177 Å, c = 5.348 Å, β = 91.6 °
   Mg (0.496, 0.000, 0.940): 4 S at 2.43–2.45 Å
   Nb (0.010, 0.000, 0.046): 4 S at 2.38–2.45 Å, 1 Cu at 2.59 Å
   Cu (0.257, 0.248, 0.004): 4 S at 2.37–2.43 Å
   Cu (0.964, 0.000, 0.523): 3 S at 2.27–2.43 Å, 1 Nb at 2.59 Å
   S (0.737, 0.000, 0.221): 3 Cu at 2.37–2.43 Å, 1 Mg at 2.44 Å, 1 Nb at 2.45 Å
   S (0.275, 0.000, 0.239): 1 Nb at 2.38 Å, 2 Cu at 2.39 Å, 1 Mg at 2.45 Å
   S (0.502, 0.728, 0.761): 3 Cu at 2.27–2.43 Å, 1 Nb at 2.40 Å, 1 Mg at 2.43 Å

b) P-43m, 169.9 Å³ per formula unit, relative energy 0 meV/atom; a = 5.538 Å
   Mg (0.000, 0.000, 0.000): 4 S at 2.41 Å
   Nb (0.500, 0.500, 0.500): 4 S at 2.39 Å, 6 Cu at 2.77 Å
   Cu (0.500, 0.500, 0.000): 4 S at 2.39 Å, 2 Nb at 2.77 Å
   S (0.251, 0.251, 0.749): 1 Nb at 2.39 Å, 3 Cu at 2.39 Å, 1 Mg at 2.41 Å

c) R3m, 172.4 Å³ per formula unit, relative energy 23 meV/atom; a = 7.919 Å, c = 9.526 Å
   Mg (0.000, 0.000, 0.330): 3 S at 2.44 Å
   Nb (0.000, 0.000, 0.011): 4 S at 2.36–2.46 Å, 3 Cu at 2.78 Å
   Cu (0.160, 0.320, 0.832): 4 S at 2.32–2.46 Å, 1 Nb at 2.78 Å
   S (0.336, 0.168, 0.415): 1 Nb at 2.36 Å, 3 Cu at 2.38–2.46 Å, 1 Mg at 2.44 Å
   S (0.000, 0.000, 0.753): 3 Cu at 2.32 Å, 1 Nb at 2.46 Å

# Lowest-energy products of mixtures of solids, 0 K

NbF5 + 2 KF = K2NbF7   -47 ± 1.7 kcal/mol
ScCl3 + HfCl4: no products of lower energy found
Cr2Se3 + 2 Er = 2 Cr + Er2Se3   -166 ± 6 kcal/mol
5 Na2S + 5 MnS = 2 Na2Mn2S3 + Na6MnS4   -21 ± 13 kcal/mol
Tb2Se3 + 2 Pr = Tb + 2 PrSe + TbSe   -44 ± 6 kcal/mol
5 AuCl3 + 3 Nb = 5 Au + 3 NbCl5   -436 ± 10 kcal/mol

# Bond lengths by coordination number

| bond | neighbours | average length, median (Å) | average length, middle 80% (Å) | crystals | example |
| --- | --- | --- | --- | --- | --- |
| Nb(IV)–F | 6 | 1.97 | 1.95–1.98 | 6 | Li2NbF6 |

# Lowest-energy products of mixtures of solids, 0 K

NbF5 + NdF3: no products of lower energy found
WO3 + 2 Pr = W + Pr2O3   -9.81 ± 0.12 eV
Zn3N2 + 3 Mg = 3 Zn + Mg3N2   -4.30 ± 0.7 eV
La2S3 + ReS2: no products of lower energy found
3 GeSe + PtSe2 = 2 GeSe2 + PtGeSe   -1.12 ± 0.3 eV
Yb2S3 + Ga = GaS + 2 YbS   -0.93 ± 0.2 eV

# Bond lengths by coordination number

bond     neighbours  average length, median (Å)  average length, middle 80% (Å)  crystals  example
Nb(V)–F  6           1.89                        1.89–1.95                       7         NbF5
Ru(V)–F  6           1.85                        1.85–1.90                       5         CsRuF6
Rh(V)–F  6           1.87                        1.85–1.90                       4         LiRhF6

# NbF5 polymorphs (±0.9 kcal/mol)

A) C2/m, 82.0 Å³ per formula unit, relative energy 4.3 kcal/mol
   Nb: 6 F at 1.83–2.07 Å
   Nb: 6 F at 1.82–2.06 Å
   F: 1 Nb at 1.86 Å
   F: 1 Nb at 1.83 Å
   F: 1 Nb at 1.83 Å
   F: 2 Nb at 2.06 Å
   F: 1 Nb at 1.85 Å
   F: 1 Nb at 1.82 Å

B) C2/m, 82.9 Å³ per formula unit, relative energy 0.0 kcal/mol
   Nb: 6 F at 1.82–2.07 Å
   Nb: 6 F at 1.82–2.06 Å
   F: 1 Nb at 1.82 Å
   F: 1 Nb at 1.84 Å
   F: 1 Nb at 1.86 Å
   F: 1 Nb at 1.82 Å
   F: 2 Nb at 2.06 Å
   F: 1 Nb at 1.85 Å

# Coordination of Nb by F alone, 71 crystal sites

| neighbours | share |
| --- | --- |
| 6 | 94% |
| 7 | 4% |
| other | 1% |

# Crystal structures (±0.7 kcal/mol per atom)

### NaNbO2F
Space group Pnma (No. 62), 20 atoms in the conventional cell
Cell: a = 5.563 Å, b = 8.119 Å, c = 5.455 Å
Na ×4 at 0.5289 0.2500 0.9672; neighbours 2 F at 2.28–2.62 Å, 6 O at 2.40–2.99 Å
Nb ×4 at 0.5000 0.5000 0.5000; neighbours 4 O at 1.92–2.08 Å, 2 F at 2.14 Å
O ×8 at 0.7665 0.0488 0.7114; neighbours 2 Nb at 1.92–2.08 Å, 3 Na at 2.40–2.99 Å
F ×4 at 0.4758 0.2500 0.3807; neighbours 2 Nb at 2.14 Å, 2 Na at 2.28–2.62 Å
Volume 61.6 Å³ per formula unit, formation energy -302 kcal/mol

---

### MnGeTe2
Space group P4/mmm (No. 123), 4 atoms in the conventional cell
Cell: a = 4.155 Å, c = 5.863 Å
Mn ×1 at 0.5000 0.5000 0.5000; neighbours 6 Te at 2.93 Å
Ge ×1 at 0.0000 0.0000 0.0000; neighbours 6 Te at 2.93 Å
Te ×1 at 0.0000 0.0000 0.5000; neighbours 2 Ge at 2.93 Å, 4 Mn at 2.94 Å
Te ×1 at 0.5000 0.5000 0.0000; neighbours 2 Mn at 2.93 Å, 4 Ge at 2.94 Å
Volume 101.2 Å³ per formula unit, formation energy -28 kcal/mol
Same arrangement of atoms: LiNdS2, SnPbTe2, Eu2PCl, ThUSe2

---

### Mo2SbS2
Space group P2_1/m (No. 11), 10 atoms in the conventional cell
Cell: a = 6.487 Å, b = 3.172 Å, c = 9.340 Å, β = 105.29 °
Sb ×2 at 0.5028 0.2500 0.6620; neighbours 5 Mo at 2.82–2.88 Å, 2 Sb at 3.17 Å
Mo ×2 at 0.6076 0.2500 0.1146; neighbours 4 S at 2.36–2.58 Å, 2 Mo at 2.73 Å, 2 Sb at 2.86 Å
Mo ×2 at 0.8362 0.2500 0.5202; neighbours 3 S at 2.36–2.38 Å, 2 Mo at 2.76 Å, 3 Sb at 2.82–2.88 Å
S ×2 at 0.7658 0.7500 0.9883; neighbours 3 Mo at 2.36 Å
S ×2 at 0.0256 0.7500 0.6923; neighbours 4 Mo at 2.36–2.58 Å
Volume 92.7 Å³ per formula unit, formation energy -71 kcal/mol

# Lowest-energy products of mixtures of solids, 0 K

NbF5 + Pd: no products of lower energy found
TbBr3 + SrBr2: no products of lower energy found
CsI + Er: no products of lower energy found

4 NbF5 + 5 Pu -> 2 Nb + Nb2F5 + 5 PuF3   -2537 ± 60 kJ/mol
SrS + 2 PuS2 -> Pu2S3 + SrS2   -9 ± 18 kJ/mol
Li2Se + Hf: no products of lower energy found
GdBr3 + Hg2Br2: no products of lower energy found